Relaxed crystal structure (calculated, machine-learned potential, ±0.05 eV/atom)

### RbGaHBP2O9
Space group P2_1/c (No. 14), 60 atoms in the conventional cell
Cell: a = 9.310 Å, b = 8.289 Å, c = 9.510 Å, β = 102.85 °
Rb ×4; neighbours 11 O at 2.89–3.73 Å
Ga ×4; neighbours 6 O at 1.91–2.07 Å
B ×4; neighbours 4 O at 1.45–1.48 Å
P ×4; neighbours 4 O at 1.51–1.57 Å
P ×4; neighbours 4 O at 1.51–1.55 Å
H ×4; neighbours 1 O at 0.96 Å
O ×4; neighbours 1 P at 1.52 Å, 1 Ga at 1.96 Å, 1 Rb at 3.22 Å
O ×4; neighbours 1 P at 1.51 Å, 1 Ga at 1.96 Å, 1 Rb at 3.21 Å
O ×4; neighbours 1 P at 1.52 Å, 1 Ga at 1.91 Å, 2 Rb at 2.96–3.07 Å
O ×4; neighbours 1 H at 0.96 Å, 1 B at 1.48 Å, 1 Ga at 2.07 Å, 1 Rb at 3.11 Å
O ×4; neighbours 1 B at 1.46 Å, 1 P at 1.57 Å, 2 Rb at 3.07–3.16 Å
O ×4; neighbours 1 B at 1.45 Å, 1 P at 1.55 Å, 1 Rb at 2.90 Å
O ×4; neighbours 1 P at 1.51 Å, 1 Ga at 1.95 Å, 1 Rb at 3.06 Å
O ×4; neighbours 1 P at 1.51 Å, 1 Ga at 1.91 Å, 1 Rb at 2.89 Å
O ×4; neighbours 1 B at 1.46 Å, 1 P at 1.55 Å, 1 Rb at 3.73 Å
Volume 178.9 Å³ per formula unit, formation energy −2.461 eV/atom


Relaxed crystal structures (±0.05 eV per atom)

### Rb2GaH8B5O14
Space group C222_1 (No. 20), 120 atoms in the conventional cell
Cell: a = 9.364 Å, b = 10.528 Å, c = 13.815 Å
Rb ×8 at 0.8492 0.7382 0.6561; neighbours 9 O at 2.88–3.61 Å
Ga ×4 at 0.8718 0.0000 0.0000; neighbours 4 O at 1.82–1.84 Å
B ×4 at 0.0000 0.2982 0.7500; neighbours 4 O at 1.46 Å
B ×8 at 0.0236 0.2192 0.9190; neighbours 3 O at 1.35–1.40 Å
B ×8 at 0.6745 0.8918 0.8681; neighbours 3 O at 1.35–1.39 Å
H ×8 at 0.0651 0.0011 0.7159; neighbours 1 O at 0.97 Å
H ×8 at 0.6167 0.0210 0.7057; neighbours 1 O at 0.98 Å
H ×8 at 0.6573 0.0698 0.6058; neighbours 1 O at 0.97 Å
H ×8 at 0.8233 0.9307 0.5053; neighbours 1 O at 0.97 Å
O ×8 at 0.6216 0.8802 0.7764; neighbours 2 B at 1.37–1.47 Å, 1 Rb at 3.09 Å
O ×8 at 0.9577 0.2183 0.8317; neighbours 2 B at 1.35–1.46 Å, 1 Rb at 2.89 Å
O ×8 at 0.1306 0.3073 0.9396; neighbours 2 B at 1.39 Å, 1 Rb at 3.04 Å
O ×8 at 0.7693 0.9846 0.8886; neighbours 1 B at 1.35 Å, 1 Ga at 1.82 Å, 1 Rb at 2.96 Å
O ×8 at 0.9929 0.1367 0.9913; neighbours 1 B at 1.36 Å, 1 Ga at 1.84 Å, 1 Rb at 3.02 Å
O ×4 at 0.0000 0.9456 0.7500; neighbours 2 H at 0.97 Å, 2 Rb at 2.91 Å
O ×4 at 0.7551 0.0000 0.5000; neighbours 2 H at 0.97 Å, 2 Rb at 3.61 Å
O ×8 at 0.6124 0.0971 0.6655; neighbours 2 H at 0.97 Å, 2 Rb at 2.88–2.90 Å
Volume 340.5 Å³ per formula unit, formation energy −61.05 eV per formula unit

### Sr3Ga3HB4O14
Space group P2_1/m (No. 11), 50 atoms in the conventional cell
Cell: a = 4.884 Å, b = 13.561 Å, c = 9.008 Å, β = 105.48 °
Sr ×4 at 0.8849 0.5527 0.2964; neighbours 9 O at 2.50–3.27 Å
Sr ×2 at 0.0239 0.7500 0.6252; neighbours 11 O at 2.49–3.26 Å
Ga ×2 at 0.4210 0.7500 0.3092; neighbours 5 O at 1.88–1.94 Å
Ga ×4 at 0.6605 0.6281 0.8688; neighbours 4 O at 1.81–1.85 Å
B ×4 at 0.5018 0.6029 0.5645; neighbours 3 O at 1.34–1.42 Å
B ×4 at 0.2441 0.6220 0.0327; neighbours 3 O at 1.35–1.38 Å
H ×2 at 0.9317 0.7500 0.2009; neighbours 1 O at 0.97 Å
O ×4 at 0.9636 0.6156 0.0369; neighbours 1 B at 1.38 Å, 1 Ga at 1.82 Å, 1 Sr at 2.61 Å
O ×4 at 0.3136 0.5950 0.8991; neighbours 1 B at 1.38 Å, 1 Ga at 1.84 Å, 2 Sr at 2.67–3.26 Å
O ×4 at 0.4468 0.6520 0.1584; neighbours 1 B at 1.35 Å, 1 Ga at 1.93 Å, 1 Sr at 2.55 Å
O ×4 at 0.6115 0.6533 0.4605; neighbours 1 B at 1.38 Å, 1 Ga at 1.94 Å, 2 Sr at 2.53–2.62 Å
O ×4 at 0.6982 0.5623 0.6953; neighbours 1 B at 1.42 Å, 1 Ga at 1.85 Å, 3 Sr at 2.55–3.27 Å
O ×2 at 0.0355 0.7500 0.3086; neighbours 1 H at 0.97 Å, 1 Ga at 1.88 Å, 3 Sr at 2.77–2.87 Å
O ×4 at 0.2220 0.5937 0.5507; neighbours 1 B at 1.34 Å, 3 Sr at 2.49–2.55 Å
O ×2 at 0.6282 0.7500 0.7844; neighbours 2 Ga at 1.81 Å, 2 Sr at 2.70–2.92 Å
Volume 287.5 Å³ per formula unit, formation energy −68.64 eV per formula unit

### K3SmGa3B12S12I
Space group P6_322 (No. 182), 64 atoms in the conventional cell
Cell: a = 12.750 Å, c = 9.320 Å
K ×6 at 0.0000 0.7845 0.5000; neighbours 6 S at 3.24–3.97 Å, 2 I at 3.60 Å
Sm ×2 at 0.3333 0.6667 0.7500; neighbours 6 S at 2.83 Å
Ga ×6 at 0.0000 0.4587 0.5000; neighbours 4 S at 2.23–2.34 Å
B ×12 at 0.2030 0.5350 0.2839; neighbours 5 B at 1.76–1.81 Å, 1 S at 1.85 Å
B ×12 at 0.2520 0.6643 0.3930; neighbours 5 B at 1.76–1.79 Å, 1 S at 1.87 Å
S ×12 at 0.0641 0.3894 0.3201; neighbours 1 B at 1.85 Å, 1 Ga at 2.23 Å, 2 K at 3.56–3.97 Å
S ×12 at 0.1587 0.6534 0.5528; neighbours 1 B at 1.87 Å, 1 Ga at 2.34 Å, 1 Sm at 2.83 Å, 1 K at 3.24 Å
I ×2 at 0.0000 0.0000 0.2500; neighbours 6 K at 3.60 Å
Volume 656.0 Å³ per formula unit, formation energy −30.11 eV per formula unit

### Mg2Ir5GaB2
Space group P4/mbm (No. 127), 20 atoms in the conventional cell
Cell: a = 9.368 Å, c = 2.915 Å
Mg ×4 at 0.3241 0.8241 0.0000; neighbours 1 B at 2.63 Å, 10 Ir at 2.75–2.93 Å, 2 Mg at 2.91 Å
Ga ×2 at 0.0000 0.0000 0.0000; neighbours 8 Ir at 2.57 Å, 2 Ga at 2.91 Å
B ×4 at 0.1258 0.6258 0.0000; neighbours 6 Ir at 2.15–2.21 Å, 1 Mg at 2.63 Å
Ir ×2 at 0.0000 0.5000 0.5000; neighbours 4 B at 2.21 Å, 4 Mg at 2.75 Å, 6 Ir at 2.76–2.91 Å
Ir ×8 at 0.2143 0.0716 0.5000; neighbours 2 B at 2.15 Å, 2 Ga at 2.57 Å, 6 Ir at 2.76–2.99 Å, 4 Mg at 2.80–2.93 Å
Volume 127.9 Å³ per formula unit, formation energy −4.97 eV per formula unit
Same arrangement of atoms: Mg2Ir5AlB2, Mg2Ir5NiB2, Mg2Ir5ZnB2

### Sc2Ir5GaB2
Space group P4/mbm (No. 127), 20 atoms in the conventional cell
Cell: a = 9.298 Å, c = 3.050 Å
Sc ×4 at 0.6759 0.1759 0.0000; neighbours 3 B at 2.63–2.83 Å, 10 Ir at 2.77–2.93 Å, 2 Sc at 3.05 Å, 2 Ga at 3.43 Å
Ga ×2 at 0.0000 0.0000 0.0000; neighbours 8 Ir at 2.60 Å, 2 Ga at 3.05 Å, 4 Sc at 3.43 Å
B ×4 at 0.1242 0.6242 0.0000; neighbours 6 Ir at 2.19–2.23 Å, 3 Sc at 2.63–2.83 Å
Ir ×8 at 0.2160 0.0699 0.5000; neighbours 2 B at 2.19 Å, 2 Ga at 2.60 Å, 6 Ir at 2.72–3.05 Å, 4 Sc at 2.84–2.93 Å
Ir ×2 at 0.5000 0.0000 0.5000; neighbours 4 B at 2.23 Å, 6 Ir at 2.72–3.05 Å, 4 Sc at 2.77 Å
Volume 131.8 Å³ per formula unit, formation energy −8.41 eV per formula unit
Same arrangement of atoms: Sc2Ir5NiB2, Sc2CrRh5B2, Sc2MnRh5B2, Sc2FeIr5B2

### K2Ga2B2O7
Space group P321 (No. 150), 39 atoms in the conventional cell
Cell: a = 8.536 Å, c = 8.662 Å
K ×3 at 0.6797 0.0000 0.0000; neighbours 10 O at 2.66–3.50 Å
K ×3 at 0.0000 0.6478 0.5000; neighbours 9 O at 2.61–3.37 Å
Ga ×2 at 0.3333 0.6667 0.8150; neighbours 4 O at 1.79–1.83 Å
Ga ×2 at 0.6667 0.3333 0.7709; neighbours 4 O at 1.79–1.83 Å
Ga ×2 at 0.0000 0.0000 0.7060; neighbours 4 O at 1.78–1.84 Å
B ×6 at 0.6645 0.6648 0.2575; neighbours 3 O at 1.37 Å
O ×6 at 0.7424 0.5632 0.7010; neighbours 1 B at 1.38 Å, 1 Ga at 1.83 Å, 3 K at 2.61–3.37 Å
O ×6 at 0.5818 0.4797 0.2534; neighbours 1 B at 1.37 Å, 1 Ga at 1.83 Å, 2 K at 2.73–2.94 Å
O ×6 at 0.2293 0.0739 0.2218; neighbours 1 B at 1.37 Å, 1 Ga at 1.84 Å, 3 K at 2.66–3.50 Å
O ×1 at 0.0000 0.0000 0.5000; neighbours 2 Ga at 1.78 Å, 3 K at 3.01 Å
O ×2 at 0.6667 0.3333 0.9778; neighbours 2 Ga at 1.79 Å, 3 K at 2.91 Å
Volume 182.2 Å³ per formula unit, formation energy −32.08 eV per formula unit
Same arrangement of atoms: K2Fe2B2O7, K2Al2B2O7

### Li3GaB2O6
Space group P-1 (No. 2), 24 atoms in the conventional cell
Cell: a = 4.905 Å, b = 6.180 Å, c = 7.872 Å, α = 74.66 °, β = 89.12 °, γ = 89.51 °
Li ×2 at 0.3223 0.5984 0.5741; neighbours 4 O at 1.91–2.03 Å
Li ×2 at 0.1654 0.7575 0.8912; neighbours 4 O at 1.88–1.97 Å
Li ×2 at 0.8242 0.5337 0.7601; neighbours 4 O at 1.88–2.17 Å
Ga ×2 at 0.3539 0.9487 0.2310; neighbours 4 O at 1.80–1.88 Å
B ×2 at 0.3408 0.3258 0.9296; neighbours 3 O at 1.33–1.41 Å
B ×2 at 0.1608 0.1749 0.5891; neighbours 3 O at 1.34–1.39 Å
O ×2 at 0.7006 0.6682 0.5309; neighbours 1 B at 1.34 Å, 3 Li at 1.88–2.03 Å
O ×2 at 0.1229 0.8275 0.4106; neighbours 1 B at 1.39 Å, 1 Ga at 1.80 Å, 1 Li at 1.92 Å
O ×2 at 0.7106 0.9853 0.2773; neighbours 1 B at 1.39 Å, 1 Ga at 1.82 Å, 1 Li at 1.88 Å
O ×2 at 0.7937 0.5109 0.1836; neighbours 1 B at 1.33 Å, 3 Li at 1.91–1.93 Å
O ×2 at 0.6118 0.2660 0.8987; neighbours 1 B at 1.41 Å, 1 Ga at 1.88 Å, 2 Li at 1.97–2.01 Å
O ×2 at 0.2235 0.2165 0.0924; neighbours 1 B at 1.40 Å, 1 Ga at 1.84 Å, 2 Li at 1.92–2.17 Å
Volume 115.0 Å³ per formula unit, formation energy −30.76 eV per formula unit

### RbLi2Ga2B3O9
Space group P2/c (No. 13), 34 atoms in the conventional cell
Cell: a = 6.240 Å, b = 4.939 Å, c = 12.688 Å, β = 91.18 °
Rb ×2 at 0.0000 0.2056 0.7500; neighbours 12 O at 2.97–3.41 Å
Li ×4 at 0.4958 0.1710 0.8655; neighbours 4 O at 1.84–1.97 Å
Ga ×4 at 0.7655 0.6829 0.9357; neighbours 4 O at 1.82–1.84 Å
B ×2 at 0.5000 0.3346 0.2500; neighbours 3 O at 1.33–1.40 Å
B ×4 at 0.1952 0.8159 0.9582; neighbours 3 O at 1.37–1.39 Å
O ×4 at 0.2404 0.0894 0.9491; neighbours 1 B at 1.39 Å, 1 Ga at 1.84 Å, 1 Li at 1.97 Å, 1 Rb at 2.97 Å
O ×4 at 0.5980 0.1792 0.3295; neighbours 1 B at 1.40 Å, 1 Ga at 1.82 Å, 1 Li at 1.90 Å, 1 Rb at 3.32 Å
O ×4 at 0.0454 0.3023 0.3929; neighbours 1 B at 1.37 Å, 1 Ga at 1.84 Å, 2 Rb at 3.04–3.10 Å
O ×4 at 0.6974 0.6693 0.4651; neighbours 1 B at 1.38 Å, 1 Ga at 1.83 Å, 1 Li at 1.93 Å, 1 Rb at 3.41 Å
O ×2 at 0.5000 0.3962 0.7500; neighbours 1 B at 1.33 Å, 2 Li at 1.84 Å, 2 Rb at 3.26 Å
Volume 195.5 Å³ per formula unit, formation energy −43.30 eV per formula unit